# Crystal structures (calculated, ±5 kJ/mol per atom)

### Mg14VMn
Space group P-6m2 (No. 187), 16 atoms in the conventional cell
Cell: a = 6.289 Å, c = 10.047 Å
Mg ×3 at 0.6677 0.8339 0.0000
Mg ×3 at 0.6684 0.8342 0.5000
Mg ×6 at 0.8282 0.1718 0.2515
Mg ×2 at 0.3333 0.6667 0.2499
Mn ×1 at 0.6667 0.3333 0.0000
V ×1 at 0.6667 0.3333 0.5000
Volume 344.1 Å³ per formula unit, formation energy 162 kJ/mol

---

### Ho2TiO5
Space group Pnma (No. 62), 32 atoms in the conventional cell
Cell: a = 7.392 Å, b = 3.584 Å, c = 15.300 Å
Ho ×4 at 0.6317 0.2500 0.5773
Ho ×4 at 0.6389 0.2500 0.2414
Ti ×4 at 0.6278 0.2500 0.9224
O ×4 at 0.5970 0.7500 0.6718
O ×4 at 0.5986 0.7500 0.9611
O ×4 at 0.5954 0.7500 0.1496
O ×4 at 0.6466 0.7500 0.4906
O ×4 at 0.7625 0.2500 0.8226
Volume 101.3 Å³ per formula unit, formation energy -2873 kJ/mol

---

### Li2VO2F
Space group P-3m1 (No. 164), 6 atoms in the conventional cell
Cell: a = 2.887 Å, c = 7.102 Å
Li ×2 at 0.6667 0.3333 0.3418
V ×1 at 0.0000 0.0000 0.0000
O ×2 at 0.6667 0.3333 0.8419
F ×1 at 0.0000 0.0000 0.5000
Volume 51.3 Å³ per formula unit, formation energy -1588 kJ/mol

---

### TbCo4B4
Space group P4_2/nmc (No. 137), 18 atoms in the conventional cell, origin choice 2
Cell: a = 5.008 Å, c = 6.982 Å
Tb ×2 at 0.2500 0.7500 0.2500
Co ×8 at 0.5039 0.2500 0.1140
B ×8 at 0.0758 0.2500 0.4089
Volume 87.6 Å³ per formula unit, formation energy -394 kJ/mol

---

### MoB4
Space group P6/mmm (No. 191), 15 atoms in the conventional cell
Cell: a = 5.429 Å, c = 5.325 Å
B ×12 at 0.0000 0.3361 0.2744
Mo ×2 at 0.3333 0.6667 0.0000
Mo ×1 at 0.0000 0.0000 0.5000
Volume 45.3 Å³ per formula unit, formation energy 13 kJ/mol

---

### NaMg6Cd
Space group Amm2 (No. 38), 16 atoms in the conventional cell
Cell: a = 5.143 Å, b = 6.442 Å, c = 11.136 Å
Na ×2 at 0.0000 0.5000 0.3314
Mg ×4 at 0.0000 0.2533 0.0840
Mg ×2 at 0.0000 0.5000 0.8351
Mg ×4 at 0.5000 0.2541 0.9174
Mg ×2 at 0.5000 0.5000 0.6676
Cd ×2 at 0.5000 0.5000 0.1628
Volume 184.5 Å³ per formula unit, formation energy 18 kJ/mol